Relaxed crystal structures (computed, ±0.7 kcal/mol per atom)

### Ba6ZnIn2Cl20
Space group P2_1/c (No. 14), 116 atoms in the conventional cell
Cell: a = 19.441 Å, b = 10.072 Å, c = 17.695 Å, β = 111.07 °
Ba ×4 at 0.5394 0.2092 0.2351
Ba ×4 at 0.9737 0.2626 0.4899
Ba ×4 at 0.2317 0.2524 0.4417
Ba ×4 at 0.0039 0.5076 0.7494
Ba ×4 at 0.7648 0.5146 0.3204
Ba ×4 at 0.7695 0.2624 0.5900
Zn ×4 at 0.3928 0.9752 0.0762
In ×4 at 0.8118 0.0088 0.3423
In ×4 at 0.5887 0.5177 0.0850
Cl ×4 at 0.8253 0.5141 0.1789
Cl ×4 at 0.6629 0.4949 0.9999
Cl ×4 at 0.3641 0.3286 0.6253
Cl ×4 at 0.6664 0.6927 0.1693
Cl ×4 at 0.6710 0.3108 0.3868
Cl ×4 at 0.8387 0.2597 0.8074
Cl ×4 at 0.3386 0.8304 0.3234
Cl ×4 at 0.3205 0.9875 0.7141
Cl ×4 at 0.8266 0.5547 0.7104
Cl ×4 at 0.4880 0.4969 0.8280
Cl ×4 at 0.1809 0.2830 0.0965
Cl ×4 at 0.6538 0.4954 0.5582
Cl ×4 at 0.0581 0.2514 0.8681
Cl ×4 at 0.9387 0.5229 0.3914
Cl ×4 at 0.1671 0.9069 0.5178
Cl ×4 at 0.0621 0.7606 0.8471
Cl ×4 at 0.4960 0.8253 0.4927
Cl ×4 at 0.4895 0.4273 0.3518
Cl ×4 at 0.0457 0.0159 0.6015
Cl ×4 at 0.1734 0.5170 0.4931
Volume 808.3 Å³ per formula unit, formation energy -1594 kcal/mol

### NaSr11Pt3O18
Space group C2 (No. 5), 132 atoms in the conventional cell
Cell: a = 16.765 Å, b = 9.640 Å, c = 11.766 Å, β = 90.10 °
Na ×4 at 0.1681 0.5019 0.3314
Sr ×4 at 0.3157 0.6841 0.9995
Sr ×4 at 0.1537 0.1773 0.6687
Sr ×4 at 0.4888 0.1795 0.3313
Sr ×2 at 0.0000 0.6310 0.0000
Sr ×4 at 0.3341 0.6414 0.6681
Sr ×4 at 0.4804 0.8182 0.8305
Sr ×4 at 0.3168 0.3181 0.5004
Sr ×4 at 0.1497 0.8117 0.1685
Sr ×4 at 0.1685 0.8700 0.8318
Sr ×2 at 0.5000 0.8658 0.5000
Sr ×2 at 0.5000 0.5004 0.0000
Sr ×4 at 0.1659 0.4989 0.8359
Sr ×2 at 0.0000 0.9985 0.5000
Pt ×4 at 0.1664 0.5007 0.5797
Pt ×4 at 0.3331 0.9999 0.9129
Pt ×4 at 0.0003 0.9994 0.2509
O ×4 at 0.2545 0.1066 0.8136
O ×4 at 0.0890 0.6029 0.4839
O ×4 at 0.4207 0.6059 0.1510
O ×4 at 0.4247 0.0645 0.8126
O ×4 at 0.2575 0.5683 0.4823
O ×4 at 0.0928 0.0659 0.1510
O ×4 at 0.3188 0.8294 0.8123
O ×4 at 0.1548 0.3343 0.4842
O ×4 at 0.4867 0.3272 0.1504
O ×4 at 0.0874 0.3926 0.9847
O ×4 at 0.4197 0.3935 0.6487
O ×4 at 0.2557 0.8988 0.3200
O ×4 at 0.1526 0.6720 0.9837
O ×4 at 0.4862 0.6722 0.6478
O ×4 at 0.3210 0.1671 0.3206
O ×4 at 0.2595 0.4344 0.9837
O ×4 at 0.0925 0.9315 0.6490
O ×4 at 0.4246 0.9338 0.3194
Volume 475.4 Å³ per formula unit, formation energy -1857 kcal/mol

### EuICl
Space group Pnma (No. 62), 12 atoms in the conventional cell
Cell: a = 8.121 Å, b = 4.669 Å, c = 9.321 Å
Eu ×4 at 0.7171 0.2500 0.3776
I ×4 at 0.4738 0.2500 0.8311
Cl ×4 at 0.8565 0.2500 0.0648
Volume 88.4 Å³ per formula unit, formation energy -168 kcal/mol

### Sr2TaVO6
Space group I4/m (No. 87), 20 atoms in the conventional cell
Cell: a = 5.537 Å, c = 8.016 Å
Sr ×4 at 0.0000 0.5000 0.2500
Ta ×2 at 0.5000 0.5000 0.5000
V ×2 at 0.0000 0.0000 0.5000
O ×4 at 0.0000 0.0000 0.2462
O ×8 at 0.7151 0.7847 0.5000
Volume 122.9 Å³ per formula unit, formation energy -746 kcal/mol

### LiCuPO4
Space group P2_1/c (No. 14), 56 atoms in the conventional cell
Cell: a = 5.639 Å, b = 10.308 Å, c = 9.778 Å, β = 91.97 °
Li ×4 at 0.9468 0.8811 0.0621
Li ×4 at 0.5442 0.3407 0.3378
Cu ×4 at 0.8621 0.0963 0.2780
Cu ×4 at 0.6591 0.6247 0.0220
P ×4 at 0.8677 0.3580 0.0944
P ×4 at 0.6361 0.6103 0.3451
O ×4 at 0.8974 0.2094 0.4565
O ×4 at 0.8987 0.9339 0.3743
O ×4 at 0.8145 0.2657 0.2095
O ×4 at 0.8681 0.5316 0.3669
O ×4 at 0.6547 0.4506 0.0853
O ×4 at 0.6510 0.6932 0.2147
O ×4 at 0.6207 0.6975 0.4733
O ×4 at 0.5800 0.0202 0.1649
Volume 71.0 Å³ per formula unit, formation energy -342 kcal/mol

### Eu2Mo2O7
Space group Fd-3m (No. 227), 88 atoms in the conventional cell, origin choice 2
Cell: a = 10.321 Å
Eu ×16 at 0.5000 0.7500 0.2500
Mo ×16 at 0.0000 0.2500 0.7500
O ×8 at 0.6250 0.6250 0.1250
O ×48 at 0.8750 0.3750 0.0836
Volume 137.4 Å³ per formula unit, formation energy -674 kcal/mol

### NaBa2OsO6
Space group Fm-3m (No. 225), 40 atoms in the conventional cell
Cell: a = 8.229 Å
Ba ×8 at 0.2500 0.7500 0.7500
Na ×4 at 0.5000 0.0000 0.0000
Os ×4 at 0.5000 0.5000 0.0000
O ×24 at 0.0000 0.7718 0.0000
Volume 139.3 Å³ per formula unit, formation energy -499 kcal/mol

### Ba2MgNiMoO6
Space group R3m (No. 160), 33 atoms in the conventional cell
Cell: a = 5.868 Å, c = 15.578 Å
Ba ×3 at 0.6667 0.3333 0.0490
Ba ×3 at 0.0000 0.0000 0.2614
Mg ×3 at 0.6667 0.3333 0.2619
Ni ×3 at 0.0000 0.0000 0.0815
Mo ×3 at 0.3333 0.6667 0.1506
O ×9 at 0.1814 0.3628 0.0734
O ×9 at 0.4888 0.5112 0.2268
Volume 154.9 Å³ per formula unit, formation energy -592 kcal/mol

* * *

Relaxed crystal structure (±0.03 eV/atom)

NTeO4
Space group P-1 (No. 2), 12 atoms in the conventional cell
Cell: a = 5.348 Å, b = 5.546 Å, c = 7.000 Å, α = 90.27 °, β = 90.21 °, γ = 112.26 °
Te ×2 at 0.7484 0.4966 0.9002; neighbours 5 O at 1.77–2.00 Å
N ×2 at 0.7886 0.9929 0.3917; neighbours 1 O at 1.13 Å
O ×2 at 0.2246 0.9998 0.4467; neighbours 1 N at 1.13 Å
O ×2 at 0.0467 0.7310 0.0434; neighbours 2 Te at 1.91–2.00 Å
O ×2 at 0.5448 0.7276 0.9503; neighbours 2 Te at 1.91–2.00 Å
O ×2 at 0.7468 0.4906 0.6473; neighbours 1 Te at 1.77 Å
Volume 96.1 Å³ per formula unit, formation energy -0.288 eV/atom